## Crystal structure (calculated, from a machine-learned potential, ±0.05 eV/atom)

### Na2CuH20C12N12O18
Space group P-1 (No. 2), 65 atoms in the conventional cell
Cell: a = 6.617 Å, b = 10.386 Å, c = 10.408 Å, α = 62.49 °, β = 72.07 °, γ = 83.14 °
Na ×2 at 0.7578 0.4030 0.5285; neighbours 6 O at 2.30–2.50 Å
Cu ×1 at 0.0000 0.0000 0.0000; neighbours 2 O at 1.94 Å, 2 N at 1.94 Å
H ×2 at 0.1206 0.3689 0.1372; neighbours 1 N at 1.03 Å
H ×2 at 0.7733 0.0132 0.4906; neighbours 1 N at 1.03 Å
H ×2 at 0.7009 0.5598 0.1173; neighbours 1 N at 1.03 Å
H ×2 at 0.3395 0.2127 0.4669; neighbours 1 N at 1.03 Å
H ×2 at 0.6810 0.1173 0.8971; neighbours 1 O at 0.98 Å
H ×2 at 0.6700 0.1582 0.0315; neighbours 1 O at 1.00 Å
H ×2 at 0.0610 0.3020 0.6918; neighbours 1 O at 0.97 Å
H ×2 at 0.9354 0.3986 0.7651; neighbours 1 O at 0.97 Å
H ×2 at 0.4317 0.1961 0.7958; neighbours 1 O at 0.97 Å
H ×2 at 0.5603 0.0973 0.7276; neighbours 1 O at 0.97 Å
C ×2 at 0.0988 0.1999 0.0865; neighbours 1 O at 1.24 Å, 2 N at 1.35–1.37 Å
C ×2 at 0.9458 0.1999 0.3291; neighbours 1 O at 1.22 Å, 2 N at 1.37 Å
C ×2 at 0.8973 0.9948 0.2903; neighbours 1 O at 1.24 Å, 2 N at 1.35–1.37 Å
C ×2 at 0.6739 0.3908 0.0666; neighbours 1 O at 1.24 Å, 2 N at 1.35–1.38 Å
C ×2 at 0.5165 0.3962 0.3060; neighbours 1 O at 1.23 Å, 2 N at 1.36 Å
C ×2 at 0.4697 0.1908 0.2679; neighbours 1 O at 1.24 Å, 2 N at 1.34–1.38 Å
N ×2 at 0.0119 0.0662 0.1443; neighbours 2 C at 1.35 Å, 1 Cu at 1.94 Å
N ×2 at 0.0618 0.2647 0.1803; neighbours 1 H at 1.03 Å, 2 C at 1.37 Å
N ×2 at 0.8677 0.0634 0.3801; neighbours 1 H at 1.03 Å, 2 C at 1.37 Å
N ×2 at 0.5891 0.2573 0.1231; neighbours 2 C at 1.34 Å
N ×2 at 0.6382 0.4571 0.1597; neighbours 1 H at 1.03 Å, 2 C at 1.36–1.38 Å
N ×2 at 0.4314 0.2627 0.3561; neighbours 1 H at 1.03 Å, 2 C at 1.36–1.38 Å
O ×2 at 0.2045 0.2634 0.9526; neighbours 1 C at 1.24 Å
O ×2 at 0.9132 0.2597 0.4105; neighbours 1 C at 1.22 Å, 1 Na at 2.31 Å
O ×2 at 0.8184 0.8725 0.3421; neighbours 1 C at 1.24 Å
O ×2 at 0.7859 0.4559 0.9336; neighbours 1 C at 1.24 Å
O ×2 at 0.4885 0.4559 0.3878; neighbours 1 C at 1.23 Å, 2 Na at 2.30–2.50 Å
O ×2 at 0.3923 0.0661 0.3260; neighbours 1 C at 1.24 Å
O ×2 at 0.7274 0.0892 0.9872; neighbours 2 H at 0.98–1.00 Å, 1 Cu at 1.94 Å
O ×2 at 0.9956 0.3955 0.6690; neighbours 2 H at 0.97 Å, 2 Na at 2.43–2.46 Å
O ×2 at 0.5740 0.1803 0.7439; neighbours 2 H at 0.97 Å, 1 Na at 2.46 Å
Volume 603.4 Å³ per formula unit, formation energy -0.843 eV/atom